Mixtures of solids and their lowest-energy products at 0 K (computed)

TcI4 + AsI3: no products of lower energy found
HfF4 + 4 Na -> Hf + 4 NaF   -3.77 ± 0.18 eV
3 WTe2 + 4 La -> 3 W + 2 La2Te3   -16.89 ± 0.5 eV